Relaxed crystal structures (computed, ±0.05 eV/atom)

NaCuFeS2
Space group P3m1 (No. 156), 5 atoms in the conventional cell
Cell: a = 3.891 Å, c = 6.752 Å
Na ×1 at 0.0000 0.0000 0.9852; neighbours 6 S at 2.83–2.92 Å
Fe ×1 at 0.6667 0.3333 0.3866; neighbours 4 S at 2.33–2.40 Å
Cu ×1 at 0.3333 0.6667 0.6352; neighbours 4 S at 2.34–2.52 Å
S ×1 at 0.6667 0.3333 0.7313; neighbours 1 Fe at 2.33 Å, 3 Cu at 2.34 Å, 3 Na at 2.83 Å
S ×1 at 0.3333 0.6667 0.2618; neighbours 3 Fe at 2.40 Å, 1 Cu at 2.52 Å, 3 Na at 2.92 Å
Volume 88.5 Å³ per formula unit, formation energy -0.730 eV/atom
Same arrangement of atoms: Th2PNO, Th2AsNO, NaCuMnSe2

---

NaCuFeSe2
Space group P3m1 (No. 156), 5 atoms in the conventional cell
Cell: a = 4.058 Å, c = 7.018 Å
Na ×1 at 0.0000 0.0000 0.0135; neighbours 6 Se at 2.92–3.03 Å
Fe ×1 at 0.3333 0.6667 0.6091; neighbours 4 Se at 2.43–2.52 Å
Cu ×1 at 0.6667 0.3333 0.3750; neighbours 4 Se at 2.47–2.56 Å
Se ×1 at 0.6667 0.3333 0.7397; neighbours 3 Fe at 2.52 Å, 1 Cu at 2.56 Å, 3 Na at 3.03 Å
Se ×1 at 0.3333 0.6667 0.2627; neighbours 1 Fe at 2.43 Å, 3 Cu at 2.47 Å, 3 Na at 2.92 Å
Volume 100.1 Å³ per formula unit, formation energy -0.637 eV/atom
Same arrangement of atoms: Th2PNO, Th2AsNO

---

Cu2Fe3NbP6O24
Space group P1 (No. 1), 36 atoms in the conventional cell
Cell: a = 8.309 Å, b = 8.321 Å, c = 8.550 Å, α = 118.25 °, β = 92.08 °, γ = 118.36 °
Nb ×1 at 0.1416 0.7114 0.8524; neighbours 6 O at 1.89–2.08 Å
Fe ×1 at 0.8558 0.2928 0.1492; neighbours 6 O at 1.90–2.12 Å
Fe ×1 at 0.6413 0.7113 0.3512; neighbours 6 O at 1.91–2.15 Å
Fe ×1 at 0.3584 0.2881 0.6482; neighbours 6 O at 1.91–2.12 Å
Cu ×1 at 0.0056 0.0171 0.0122; neighbours 5 O at 1.99–2.23 Å
Cu ×1 at 0.4978 0.0004 0.4991; neighbours 6 O at 2.01–2.33 Å
P ×1 at 0.5642 0.7893 0.0374; neighbours 4 O at 1.50–1.58 Å
P ×1 at 0.2580 0.5176 0.4602; neighbours 4 O at 1.50–1.57 Å
P ×1 at 0.9529 0.1945 0.7472; neighbours 4 O at 1.50–1.57 Å
P ×1 at 0.0440 0.7954 0.2528; neighbours 4 O at 1.50–1.59 Å
P ×1 at 0.7383 0.4718 0.5273; neighbours 4 O at 1.50–1.56 Å
P ×1 at 0.4480 0.2173 0.9672; neighbours 4 O at 1.50–1.60 Å
O ×1 at 0.4717 0.4267 0.1170; neighbours 1 P at 1.50 Å, 1 Fe at 1.93 Å
O ×1 at 0.8858 0.8236 0.3112; neighbours 1 P at 1.50 Å, 1 Fe at 1.92 Å
O ×1 at 0.7594 0.9736 0.0591; neighbours 1 P at 1.54 Å, 1 Cu at 1.99 Å, 1 Fe at 2.07 Å
O ×1 at 0.6773 0.5945 0.4848; neighbours 1 P at 1.50 Å, 1 Fe at 1.91 Å
O ×1 at 0.3920 0.8018 0.9734; neighbours 1 P at 1.58 Å, 1 Nb at 1.89 Å
O ×1 at 0.5598 0.8250 0.2276; neighbours 1 P at 1.51 Å, 1 Fe at 1.99 Å, 1 Cu at 2.32 Å
O ×1 at 0.0992 0.3410 0.2696; neighbours 1 P at 1.51 Å, 1 Fe at 2.00 Å, 1 Cu at 2.23 Å
O ×1 at 0.4169 0.7081 0.4534; neighbours 1 P at 1.54 Å, 1 Cu at 2.01 Å, 1 Fe at 2.08 Å
O ×1 at 0.9965 0.5676 0.1747; neighbours 1 P at 1.51 Å, 1 Fe at 1.90 Å
O ×1 at 0.7571 0.0402 0.5892; neighbours 1 P at 1.53 Å, 1 Cu at 2.07 Å, 1 Fe at 2.15 Å
O ×1 at 0.0648 0.8374 0.0897; neighbours 1 P at 1.59 Å, 1 Nb at 2.08 Å, 1 Cu at 2.13 Å
O ×1 at 0.8165 0.3649 0.3864; neighbours 1 P at 1.50 Å, 1 Fe at 1.91 Å
O ×1 at 0.1842 0.6300 0.6170; neighbours 1 P at 1.57 Å, 1 Nb at 1.90 Å
O ×1 at 0.9405 0.1665 0.9117; neighbours 1 P at 1.53 Å, 1 Cu at 2.05 Å, 1 Fe at 2.12 Å
O ×1 at 0.2412 0.9638 0.4129; neighbours 1 P at 1.54 Å, 1 Cu at 2.06 Å, 1 Fe at 2.12 Å
O ×1 at 0.0118 0.4338 0.8193; neighbours 1 P at 1.57 Å, 1 Nb at 1.89 Å
O ×1 at 0.5794 0.2935 0.5480; neighbours 1 P at 1.54 Å, 1 Cu at 2.01 Å, 1 Fe at 2.04 Å
O ×1 at 0.8978 0.6494 0.7272; neighbours 1 P at 1.56 Å, 1 Nb at 1.96 Å
O ×1 at 0.4382 0.1774 0.7735; neighbours 1 P at 1.52 Å, 1 Fe at 1.97 Å, 1 Cu at 2.33 Å
O ×1 at 0.6002 0.1873 0.0244; neighbours 1 P at 1.51 Å, 1 Fe at 1.90 Å
O ×1 at 0.3278 0.4123 0.5196; neighbours 1 P at 1.50 Å, 1 Fe at 1.91 Å
O ×1 at 0.2398 0.0280 0.9396; neighbours 1 P at 1.60 Å, 1 Cu at 2.04 Å, 1 Nb at 2.05 Å
O ×1 at 0.1105 0.1731 0.6816; neighbours 1 P at 1.50 Å, 1 Fe at 1.92 Å
O ×1 at 0.5260 0.5735 0.8848; neighbours 1 P at 1.50 Å, 1 Fe at 1.94 Å
Volume 431.5 Å³ per formula unit, formation energy -2.198 eV/atom

---

NdFeCu
Space group Amm2 (No. 38), 24 atoms in the conventional cell
Cell: a = 8.753 Å, b = 5.201 Å, c = 9.098 Å
Nd ×4 at 0.1890 0.0000 0.6689; neighbours 7 Cu at 3.06–3.12 Å, 5 Fe at 3.08–3.12 Å, 4 Nd at 3.19–3.31 Å
Nd ×4 at 0.3122 0.5000 0.8342; neighbours 5 Cu at 3.06–3.12 Å, 7 Fe at 3.08–3.17 Å, 4 Nd at 3.19–3.29 Å
Fe ×2 at 0.0000 0.5000 0.6581; neighbours 6 Cu at 2.55–2.69 Å, 6 Nd at 3.08–3.17 Å
Fe ×4 at 0.5000 0.7497 0.5828; neighbours 4 Fe at 2.60–2.62 Å, 2 Cu at 2.63 Å, 6 Nd at 3.08–3.12 Å
Fe ×2 at 0.5000 0.0000 0.8330; neighbours 4 Fe at 2.62 Å, 2 Cu at 2.66 Å, 6 Nd at 3.08–3.11 Å
Cu ×4 at 0.2521 0.5000 0.5019; neighbours 4 Fe at 2.62–2.66 Å, 2 Cu at 2.67 Å, 6 Nd at 3.06–3.08 Å
Cu ×4 at 0.0000 0.7522 0.9166; neighbours 2 Fe at 2.55–2.69 Å, 4 Cu at 2.58–2.67 Å, 6 Nd at 3.08–3.12 Å
Volume 51.8 Å³ per formula unit, formation energy -0.022 eV/atom

---

FeNiCu
Space group P3m1 (No. 156), 3 atoms in the conventional cell
Cell: a = 2.517 Å, c = 6.231 Å
Fe ×1 at 0.0000 0.0000 0.3403; neighbours 3 Ni at 2.48 Å, 6 Fe at 2.52 Å, 3 Cu at 2.58 Å
Cu ×1 at 0.3333 0.6667 0.9973; neighbours 6 Cu at 2.52 Å, 3 Ni at 2.54 Å, 3 Fe at 2.58 Å
Ni ×1 at 0.6667 0.3333 0.6625; neighbours 3 Fe at 2.48 Å, 6 Ni at 2.52 Å, 3 Cu at 2.54 Å
Volume 34.2 Å³ per formula unit, formation energy 0.044 eV/atom
Same arrangement of atoms: RuOsIr, PdPtAu

---

CuNiFe4O8
Space group C2/m (No. 12), 28 atoms in the conventional cell
Cell: a = 10.254 Å, b = 5.847 Å, c = 5.818 Å, β = 124.15 °
Fe ×4 at 0.1163 0.0000 0.8698; neighbours 4 O at 1.86–1.91 Å
Fe ×4 at 0.2500 0.7500 0.5000; neighbours 6 O at 1.99–2.02 Å
Cu ×2 at 0.0000 0.5000 0.0000; neighbours 6 O at 1.98–2.26 Å
Ni ×2 at 0.0000 0.5000 0.5000; neighbours 6 O at 2.04–2.08 Å
O ×4 at 0.2339 0.0000 0.7159; neighbours 3 Fe at 1.86–1.99 Å, 1 Cu at 2.26 Å
O ×4 at 0.7546 0.5000 0.2650; neighbours 3 Fe at 1.91–2.02 Å, 1 Ni at 2.08 Å
O ×8 at 0.9872 0.7362 0.7451; neighbours 2 Fe at 1.89–2.02 Å, 1 Cu at 1.98 Å, 1 Ni at 2.04 Å
Volume 144.3 Å³ per formula unit, formation energy -1.523 eV/atom